## Lowest-energy products of mixtures of solids, 0 K (computed, from a machine-learned potential)

DyF3 + ThF4: no products of lower energy found
NiF2 + Hg2F2: no products of lower energy found
MnSe + SnSe: no products of lower energy found
Ac2S3 + K: no products of lower energy found
3 WCl4 + 2 MoCl6 -> 2 MoCl3 + 3 WCl6   -224 ± 20 kJ/mol
MoS2 + Pt: no products of lower energy found
ThS2 + Cr: no products of lower energy found
3 NiF2 + 2 Er -> 3 Ni + 2 ErF3   -1434 ± 20 kJ/mol
GaCl3 + 3 Na -> Ga + 3 NaCl   -716 ± 13 kJ/mol
GeTe + 2 Cs -> Ge + Cs2Te   -342 ± 15 kJ/mol

HfCl4 + FeCl3: no products of lower energy found
CrF3 + AsF3: no products of lower energy found
GaI3 + Ir: no products of lower energy found
NbF5 + VF5: no products of lower energy found
CuBr2 + EuBr3: no products of lower energy found
SiSe2 + 2 Mg = Si + 2 MgSe   -4.52 ± 0.19 eV